# Crystal structures (computed, ±0.7 kcal/mol per atom)

K3NdP2O8
Space group P2_1/m (No. 11), 28 atoms in the conventional cell
Cell: a = 7.389 Å, b = 5.606 Å, c = 9.487 Å, β = 90.74 °
K ×2; neighbours 11 O at 2.63–3.14 Å
K ×2; neighbours 9 O at 2.68–2.96 Å
K ×2; neighbours 10 O at 2.66–3.14 Å
Nd ×2; neighbours 9 O at 2.32–3.16 Å
P ×2; neighbours 4 O at 1.52–1.55 Å
P ×2; neighbours 4 O at 1.54 Å
O ×4; neighbours 1 P at 1.54 Å, 1 Nd at 2.44 Å, 4 K at 2.80–3.14 Å
O ×4; neighbours 1 P at 1.55 Å, 1 Nd at 2.32 Å, 4 K at 2.79–3.09 Å
O ×2; neighbours 1 P at 1.54 Å, 3 Nd at 2.49–3.16 Å, 1 K at 2.63 Å
O ×2; neighbours 1 P at 1.54 Å, 1 Nd at 2.51 Å, 4 K at 2.69–3.08 Å
O ×2; neighbours 1 P at 1.54 Å, 1 Nd at 2.47 Å, 4 K at 2.68–3.14 Å
O ×2; neighbours 1 P at 1.52 Å, 5 K at 2.66–2.96 Å
Volume 196.5 Å³ per formula unit, formation energy -943 kcal/mol

KNdS2O8
Space group P2_1/c (No. 14), 48 atoms in the conventional cell
Cell: a = 8.464 Å, b = 7.126 Å, c = 10.622 Å, β = 92.41 °
K ×4; neighbours 10 O at 2.71–3.24 Å
Nd ×4; neighbours 9 O at 2.43–2.62 Å
S ×4; neighbours 4 O at 1.44–1.51 Å
S ×4; neighbours 4 O at 1.44–1.50 Å
O ×4; neighbours 1 S at 1.44 Å, 2 K at 2.74 Å
O ×4; neighbours 1 S at 1.48 Å, 1 Nd at 2.48 Å, 1 K at 2.71 Å
O ×4; neighbours 1 S at 1.48 Å, 1 Nd at 2.44 Å, 2 K at 2.92–3.24 Å
O ×4; neighbours 1 S at 1.51 Å, 2 Nd at 2.45 Å
O ×4; neighbours 1 S at 1.46 Å, 1 Nd at 2.43 Å, 1 K at 2.93 Å
O ×4; neighbours 1 S at 1.44 Å, 3 K at 2.77–3.02 Å
O ×4; neighbours 1 S at 1.50 Å, 2 Nd at 2.53–2.62 Å, 1 K at 3.05 Å
O ×4; neighbours 1 S at 1.50 Å, 2 Nd at 2.47–2.50 Å
Volume 160.0 Å³ per formula unit, formation energy -657 kcal/mol

KNdYSbO6
Space group P1 (No. 1), 10 atoms in the conventional cell
Cell: a = 5.738 Å, b = 5.748 Å, c = 5.758 Å, α = 90.35 °, β = 119.40 °, γ = 119.04 °
K ×1; neighbours 12 O at 2.57–3.27 Å
Nd ×1; neighbours 9 O at 2.38–3.34 Å
Y ×1; neighbours 6 O at 2.20–2.27 Å
Sb ×1; neighbours 6 O at 1.97–2.00 Å
O ×1; neighbours 1 Sb at 1.99 Å, 1 Y at 2.21 Å, 2 Nd at 2.44–3.32 Å, 2 K at 2.68–3.24 Å
O ×1; neighbours 1 Sb at 1.97 Å, 1 Y at 2.26 Å, 1 Nd at 2.44 Å, 2 K at 2.74–3.09 Å
O ×1; neighbours 1 Sb at 1.99 Å, 1 Y at 2.21 Å, 2 Nd at 2.43–3.34 Å, 2 K at 2.77–3.01 Å
O ×1; neighbours 1 Sb at 1.99 Å, 1 Y at 2.22 Å, 2 Nd at 2.42–3.33 Å, 2 K at 2.75–3.06 Å
O ×1; neighbours 1 Sb at 1.97 Å, 1 Y at 2.20 Å, 1 Nd at 2.51 Å, 2 K at 2.57–3.27 Å
O ×1; neighbours 1 Sb at 2.00 Å, 1 Y at 2.27 Å, 1 Nd at 2.38 Å, 2 K at 2.95–3.04 Å
Volume 137.0 Å³ per formula unit, formation energy -662 kcal/mol

K8Nd3Si12O33
Space group P1 (No. 1), 56 atoms in the conventional cell
Cell: a = 6.877 Å, b = 11.438 Å, c = 11.635 Å, α = 87.31 °, β = 88.66 °, γ = 79.20 °
K ×1; neighbours 7 O at 2.73–3.21 Å
K ×1; neighbours 8 O at 2.76–3.48 Å
K ×1; neighbours 8 O at 2.61–3.30 Å
K ×1; neighbours 7 O at 2.65–3.53 Å
K ×1; neighbours 8 O at 2.71–3.41 Å
K ×1; neighbours 8 O at 2.60–3.39 Å
K ×1; neighbours 5 O at 2.67–3.41 Å
K ×1; neighbours 6 O at 2.60–3.34 Å
Nd ×1; neighbours 7 O at 2.28–3.14 Å
Nd ×1; neighbours 7 O at 2.29–3.12 Å
Nd ×1; neighbours 6 O at 2.32–2.36 Å
Si ×1; neighbours 4 O at 1.59–1.65 Å
Si ×1; neighbours 4 O at 1.59–1.65 Å
Si ×1; neighbours 4 O at 1.59–1.66 Å
Si ×1; neighbours 4 O at 1.59–1.67 Å
Si ×1; neighbours 4 O at 1.58–1.64 Å
Si ×1; neighbours 4 O at 1.58–1.64 Å
Si ×1; neighbours 4 O at 1.58–1.63 Å
Si ×1; neighbours 4 O at 1.58–1.63 Å
Si ×1; neighbours 4 O at 1.59–1.67 Å
Si ×1; neighbours 4 O at 1.59–1.67 Å
Si ×1; neighbours 4 O at 1.59–1.63 Å
Si ×1; neighbours 4 O at 1.59–1.64 Å
O ×1; neighbours 2 Si at 1.63 Å, 1 K at 2.78 Å
O ×1; neighbours 2 Si at 1.62 Å, 1 K at 2.91 Å
O ×1; neighbours 1 Si at 1.59 Å, 1 Nd at 2.40 Å, 2 K at 2.86–2.90 Å
O ×1; neighbours 1 Si at 1.59 Å, 1 Nd at 2.33 Å, 2 K at 2.89 Å
O ×1; neighbours 1 Si at 1.59 Å, 1 Nd at 2.38 Å, 3 K at 2.80–3.23 Å
O ×1; neighbours 1 Si at 1.59 Å, 1 Nd at 2.42 Å, 3 K at 2.71–3.21 Å
O ×1; neighbours 1 Si at 1.59 Å, 1 Nd at 2.28 Å, 2 K at 2.76 Å
O ×1; neighbours 1 Si at 1.59 Å, 1 Nd at 2.30 Å, 2 K at 2.65–2.78 Å
O ×1; neighbours 2 Si at 1.63 Å, 1 K at 3.41 Å
O ×1; neighbours 2 Si at 1.62 Å, 1 K at 3.34 Å
O ×1; neighbours 2 Si at 1.63–1.65 Å, 1 K at 3.25 Å
O ×1; neighbours 2 Si at 1.64 Å, 2 K at 3.20–3.48 Å
O ×1; neighbours 2 Si at 1.64–1.67 Å, 1 K at 2.88 Å, 1 Nd at 3.14 Å
O ×1; neighbours 2 Si at 1.64–1.67 Å, 1 K at 2.81 Å, 1 Nd at 3.12 Å
O ×1; neighbours 1 Si at 1.59 Å, 1 Nd at 2.34 Å, 3 K at 2.75–3.53 Å
O ×1; neighbours 1 Si at 1.59 Å, 1 Nd at 2.32 Å, 2 K at 2.79–2.88 Å
O ×1; neighbours 2 Si at 1.62 Å, 1 K at 3.29 Å
O ×1; neighbours 2 Si at 1.63 Å, 1 K at 3.13 Å
O ×1; neighbours 1 Si at 1.58 Å, 1 Nd at 2.35 Å, 2 K at 2.67–2.83 Å
O ×1; neighbours 1 Si at 1.58 Å, 1 Nd at 2.36 Å, 2 K at 2.71–2.78 Å
O ×1; neighbours 2 Si at 1.63 Å, 1 K at 2.86 Å
O ×1; neighbours 2 Si at 1.63 Å, 1 K at 2.90 Å
O ×1; neighbours 2 Si at 1.65 Å, 3 K at 2.94–3.30 Å
O ×1; neighbours 2 Si at 1.65–1.67 Å, 2 K at 2.92–2.99 Å
O ×1; neighbours 1 Si at 1.61 Å, 2 Nd at 2.39–2.43 Å, 1 K at 3.21 Å
O ×1; neighbours 1 Si at 1.61 Å, 2 Nd at 2.39–2.44 Å, 1 K at 3.39 Å
O ×1; neighbours 1 Si at 1.58 Å, 1 Nd at 2.33 Å, 2 K at 2.77 Å
O ×1; neighbours 1 Si at 1.58 Å, 1 Nd at 2.33 Å, 2 K at 2.70–2.73 Å
O ×1; neighbours 2 Si at 1.61 Å, 1 K at 3.41 Å
O ×1; neighbours 2 Si at 1.61 Å, 2 K at 3.22–3.39 Å
O ×1; neighbours 1 Si at 1.60 Å, 1 Nd at 2.29 Å, 2 K at 2.74–2.88 Å
O ×1; neighbours 1 Si at 1.60 Å, 1 Nd at 2.29 Å, 2 K at 2.78–2.90 Å
O ×1; neighbours 3 K at 2.60 Å
Volume 897.9 Å³ per formula unit, formation energy -3939 kcal/mol


# K3NdX6 (Fm-3m), X = F, Cl and Br

- K3NdF6: a 9.420 Å, volume per formula unit 209.0 Å³, X–Nd distance 2.24 Å, formation energy from the elements -784 kcal/mol
- K3NdCl6: a 11.169 Å, volume per formula unit 348.3 Å³, X–Nd distance 2.68 Å, formation energy from the elements -537 kcal/mol
- K3NdBr6: a 11.730 Å, volume per formula unit 403.5 Å³, X–Nd distance 2.83 Å, formation energy from the elements -454 kcal/mol


# LaNdC4 polymorphs (±7 meV/atom)

1) C2/m, 96.1 Å³ per formula unit, relative energy 0 meV/atom; a = 7.533 Å, b = 3.854 Å, c = 7.531 Å, β = 118.4 °
   La (0.000, 0.500, 0.500): 10 C at 2.63–2.84 Å, 6 La at 3.85–4.23 Å, 6 Nd at 3.85–4.23 Å
   Nd (0.000, 0.000, 0.000): 10 C at 2.55–2.78 Å, 6 Nd at 3.85–4.23 Å, 6 La at 3.85–4.23 Å
   C (0.203, 0.000, 0.808): 1 C at 1.29 Å, 3 Nd at 2.55–2.78 Å, 2 La at 2.84 Å
   C (0.697, 0.000, 0.291): 1 C at 1.29 Å, 3 La at 2.63–2.82 Å, 2 Nd at 2.76 Å
2) P4/mmm, 96.4 Å³ per formula unit, relative energy 7 meV/atom; a = 3.857 Å, c = 6.476 Å
   La (0.000, 0.000, 0.500): 10 C at 2.59–2.80 Å, 4 La at 3.86 Å, 8 Nd at 4.23 Å
   Nd (0.500, 0.500, 0.000): 10 C at 2.59–2.80 Å, 4 Nd at 3.86 Å, 8 La at 4.23 Å
   C (0.500, 0.500, 0.600): 1 C at 1.29 Å, 1 Nd at 2.59 Å, 4 La at 2.80 Å
   C (0.000, 0.000, 0.099): 1 C at 1.29 Å, 1 La at 2.59 Å, 4 Nd at 2.80 Å


# LaNd3 polymorphs (±3 kJ/mol)

A) I4/mmm, 135.5 Å³ per formula unit, relative energy 0.0 kJ/mol
   La: 12 Nd at 3.63 Å, 4 La at 5.14 Å
   Nd: 8 Nd at 3.63 Å, 4 La at 3.63 Å
   Nd: 8 Nd at 3.63 Å, 4 La at 3.64 Å

B) Pm-3m, 135.4 Å³ per formula unit, relative energy 0.0 kJ/mol
   La: 12 Nd at 3.63 Å, 6 La at 5.14 Å
   Nd: 4 La at 3.63 Å, 8 Nd at 3.63 Å

C) P6_3/mmc, 137.8 Å³ per formula unit, relative energy 2.7 kJ/mol
   La: 12 Nd at 3.65–3.67 Å, 6 La at 5.17 Å
   Nd: 8 Nd at 3.62–3.72 Å, 4 La at 3.65–3.67 Å


# Crystal structure (±0.7 kcal/mol per atom)

### LaNdMn2O6
Space group Pmc2_1 (No. 26), 20 atoms in the conventional cell
Cell: a = 7.585 Å, b = 5.442 Å, c = 5.814 Å
La ×2 at 0.5000 0.2378 0.4374
Nd ×2 at 0.0000 0.2626 0.5692
Mn ×4 at 0.7529 0.7512 0.5005
O ×4 at 0.7980 0.5343 0.8163
O ×4 at 0.2880 0.9644 0.1847
O ×2 at 0.0000 0.1588 0.9751
O ×2 at 0.5000 0.3270 0.0152
Volume 120.0 Å³ per formula unit, formation energy -692 kcal/mol


# CuLaNdO4 polymorphs (±7 meV/atom)

1) C2/m, 92.1 Å³ per formula unit, energy above the lowest 49 meV/atom
   La: 9 O at 2.31–3.14 Å
   Nd: 9 O at 2.27–3.23 Å
   Cu: 6 O at 1.90–2.43 Å
   Cu: 6 O at 1.91–2.38 Å
   O: 2 Cu at 1.90 Å, 2 Nd at 2.50–2.66 Å, 2 La at 2.54–2.70 Å
   O: 3 Nd at 2.27–2.72 Å, 1 Cu at 2.43 Å, 2 La at 2.45–3.14 Å
   O: 3 La at 2.31–2.71 Å, 2 Nd at 2.35–3.23 Å, 1 Cu at 2.38 Å

2) I4mm, 95.6 Å³ per formula unit, energy above the lowest 0 meV/atom
   La: 8 O at 2.37–2.70 Å
   Nd: 8 O at 2.32–2.65 Å
   Cu: 4 O at 1.98 Å
   O: 2 Nd at 2.32 Å, 2 La at 2.37 Å
   O: 2 Cu at 1.98 Å, 2 Nd at 2.65 Å, 2 La at 2.70 Å

3) I4mm, 90.7 Å³ per formula unit, energy above the lowest 59 meV/atom
   La: 9 O at 2.31–2.72 Å
   Nd: 9 O at 2.27–2.71 Å
   Cu: 6 O at 1.88–2.45 Å
   O: 1 Nd at 2.27 Å, 1 Cu at 2.45 Å, 4 La at 2.72 Å
   O: 1 La at 2.31 Å, 1 Cu at 2.31 Å, 4 Nd at 2.71 Å
   O: 2 Cu at 1.88 Å, 2 Nd at 2.55 Å, 2 La at 2.62 Å


# Li2NdQ (Fm-3m), Q = Al, Ga, In and Tl (±0.05 eV/atom)

| compound | a (Å) | Q–Li distance (Å) | formation energy (eV/atom) |
| --- | --- | --- | --- |
| Li2NdAl | 6.819 | 2.95 | −0.196 |
| Li2NdGa | 6.695 | 2.90 | −0.294 |
| Li2NdIn | 6.920 | 3.00 | −0.363 |
| Li2NdTl | 6.889 | 2.98 | −0.334 |


# LiNdO2 polymorphs (±7 meV/atom)

a) P2_1/c, 57.1 Å³ per formula unit, relative energy 30 meV/atom; a = 6.512 Å, b = 6.090 Å, c = 6.717 Å, β = 121.0 °
   Li (0.813, 0.833, 0.215): 3 O at 1.86–1.95 Å
   Nd (0.724, 0.138, 0.761): 6 O at 2.29–2.46 Å
   O (0.530, 0.806, 0.646): 1 Li at 1.86 Å, 3 Nd at 2.29–2.38 Å
   O (0.946, 0.102, 0.181): 2 Li at 1.92–1.95 Å, 3 Nd at 2.39–2.46 Å

b) P2_1/c, 48.1 Å³ per formula unit, relative energy 0 meV/atom; a = 5.720 Å, b = 6.037 Å, c = 5.707 Å, β = 102.6 °
   Li (0.338, 0.361, 0.323): 4 O at 1.89–2.14 Å
   Nd (0.202, 0.930, 0.305): 7 O at 2.36–2.49 Å
   O (0.086, 0.239, 0.015): 2 Li at 2.08–2.14 Å, 4 Nd at 2.40–2.49 Å
   O (0.572, 0.132, 0.295): 2 Li at 1.89–1.96 Å, 3 Nd at 2.36–2.46 Å